Lowest-energy products of mixtures of solids, 0 K (computed)

LaF3 + Tb: no products of lower energy found
PrN + Ca3N2: no products of lower energy found
Y2Se3 + Tb2Se3: no products of lower energy found
6 PbS + 4 In -> 5 Pb + 2 InS + PbIn2S4   -37 ± 13 kcal/mol
H2O + Rh: no products of lower energy found
MoF6 + 2 In -> Mo + 2 InF3   -119 ± 4 kcal/mol
ZrTe2 + 2 Sr -> Zr + 2 SrTe   -115 ± 4 kcal/mol
AsF3 + CdF2: no products of lower energy found


Ac2S3 + Pb: no products of lower energy found
NiTe + BaTe: no products of lower energy found
KF + Be: no products of lower energy found
FeBr2 + BaBr2: no products of lower energy found


IrCl3 + PaCl5: no products of lower energy found

SbF5 + 5 Rb → Sb + 5 RbF
Formation energies (eV): SbF5 -13.962; Rb 0.000; Sb 0.000; RbF -5.779.
ΔE = 1×(0.000) + 5×(-5.779) − 1×(-13.962) − 5×(0.000) ≈ -14.93 ± 0.2 eV

XeF2 + EuF3: no products of lower energy found

PrF3 + Gd: no products of lower energy found

K2O + Pm2O3: no products of lower energy found

Np2O5 + Sm2O3: no products of lower energy found


Sc2Te3 + MnTe: no products of lower energy found

SbF3 + W: no products of lower energy found

K2Se + 5 Cr2Se3 -> 2 KCr5Se8
Formation energies (kcal/mol): K2Se −88.6; Cr2Se3 −83.4; KCr5Se8 −272.8.
ΔE = 2×(−272.8) − 1×(−88.6) − 5×(−83.4) ≈ −40 ± 19 kcal/mol

ThCl4 + Ag: no products of lower energy found